Relaxed crystal structures (computed, ±0.03 eV/atom)

Cr2O3
Space group Cmcm (No. 63), 40 atoms in the conventional cell
Cell: a = 2.917 Å, b = 9.601 Å, c = 14.984 Å
Cr ×8 at 0.5000 0.3663 0.5471; neighbours 6 O at 1.87–2.07 Å
Cr ×8 at 0.0000 0.4026 0.1438; neighbours 6 O at 1.78–2.35 Å
O ×4 at 0.5000 0.0000 0.0000; neighbours 6 Cr at 2.07–2.35 Å
O ×8 at 0.0000 0.0283 0.3478; neighbours 3 Cr at 1.87–1.90 Å
O ×8 at 0.5000 0.2681 0.4248; neighbours 5 Cr at 1.99–2.20 Å
O ×4 at 0.0000 0.3200 0.2500; neighbours 2 Cr at 1.78 Å
Volume 52.4 Å³ per formula unit, formation energy -2.023 eV/atom

Cr3O8
Space group Pmm2 (No. 25), 11 atoms in the conventional cell
Cell: a = 5.368 Å, b = 5.496 Å, c = 4.336 Å
Cr ×1 at 0.5000 0.5000 0.2260; neighbours 4 O at 1.57–1.79 Å
Cr ×2 at 0.7793 0.0000 0.9004; neighbours 5 O at 1.57–1.99 Å, 1 Cr at 2.37 Å
O ×2 at 0.0000 0.7672 0.9901; neighbours 2 Cr at 1.79 Å
O ×2 at 0.5000 0.7782 0.0133; neighbours 3 Cr at 1.79–1.99 Å
O ×2 at 0.2648 0.5000 0.4419; neighbours 1 Cr at 1.57 Å
O ×2 at 0.2516 0.0000 0.5410; neighbours 1 Cr at 1.57 Å
Volume 127.9 Å³ per formula unit, formation energy -1.612 eV/atom

Cr2O3
Space group P1 (No. 1), 80 atoms in the conventional cell
Cell: a = 9.110 Å, b = 9.956 Å, c = 9.996 Å, α = 91.70 °, β = 92.05 °, γ = 99.21 °
Cr: neighbours 4 to 6 O at 1.64–2.42 Å, 0 to 1 Cr at 2.55–2.59 Å
O: neighbours 2 to 4 Cr at 1.64–2.42 Å
Volume 55.9 Å³ per formula unit, formation energy -1.924 eV/atom

Cr3O
Space group R-3c (No. 167), 24 atoms in the conventional cell
Cell: a = 4.753 Å, c = 13.368 Å
Cr ×18 at 0.9893 0.3333 0.0833; neighbours 2 O at 1.96 Å
O ×6 at 0.3333 0.6667 0.1667; neighbours 6 Cr at 1.96 Å
Volume 43.6 Å³ per formula unit, formation energy -0.507 eV/atom

CrO2
Space group P1 (No. 1), 36 atoms in the conventional cell
Cell: a = 5.722 Å, b = 5.773 Å, c = 13.919 Å, α = 90.87 °, β = 90.03 °, γ = 119.45 °
Cr ×1 at 0.2946 0.6147 0.8332; neighbours 6 O at 1.73–2.09 Å
Cr ×1 at 0.5367 0.0350 0.5184; neighbours 6 O at 1.80–2.03 Å
Cr ×1 at 0.1320 0.8281 0.6730; neighbours 6 O at 1.76–2.08 Å
Cr ×1 at 0.3583 0.1719 0.8357; neighbours 6 O at 1.73–2.11 Å
Cr ×1 at 0.0102 0.9793 0.4864; neighbours 6 O at 1.80–2.02 Å
Cr ×1 at 0.7958 0.6677 0.8393; neighbours 6 O at 1.72–2.05 Å
Cr ×1 at 0.8205 0.1938 0.3357; neighbours 6 O at 1.78–1.99 Å
Cr ×1 at 0.0707 0.5110 0.5031; neighbours 6 O at 1.78–2.02 Å
Cr ×1 at 0.6631 0.3312 0.1607; neighbours 6 O at 1.91–1.99 Å
Cr ×1 at 0.6779 0.8465 0.1739; neighbours 6 O at 1.81–2.11 Å
Cr ×1 at 0.1504 0.3314 0.1632; neighbours 6 O at 1.92–2.00 Å
Cr ×1 at 0.1615 0.8304 0.0443; neighbours 4 O at 1.72–1.81 Å
O ×1 at 0.6513 0.3429 0.9019; neighbours 2 Cr at 1.73–1.87 Å
O ×1 at 0.6303 0.8086 0.8978; neighbours 2 Cr at 1.72–1.90 Å
O ×1 at 0.4827 0.4811 0.7609; neighbours 3 Cr at 1.89–1.90 Å
O ×1 at 0.1681 0.3240 0.8969; neighbours 2 Cr at 1.73–1.90 Å
O ×1 at 0.3408 0.6992 0.5851; neighbours 3 Cr at 1.78–2.08 Å
O ×1 at 0.4343 0.9595 0.7556; neighbours 3 Cr at 1.85–2.07 Å
O ×1 at 0.1512 0.8255 0.9144; neighbours 4 Cr at 1.81–2.09 Å
O ×1 at 0.9989 0.5381 0.7563; neighbours 3 Cr at 1.86–2.02 Å
O ×1 at 0.3188 0.1267 0.5811; neighbours 3 Cr at 1.80–2.02 Å
O ×1 at 0.2106 0.8457 0.4335; neighbours 3 Cr at 1.82–2.01 Å
O ×1 at 0.8934 0.6795 0.5721; neighbours 3 Cr at 1.84–1.96 Å
O ×1 at 0.9979 0.9655 0.7552; neighbours 3 Cr at 1.76–2.11 Å
O ×1 at 0.9759 0.0285 0.2487; neighbours 3 Cr at 1.82–1.99 Å
O ×1 at 0.1455 0.3156 0.4173; neighbours 3 Cr at 1.82–1.98 Å
O ×1 at 0.8715 0.1711 0.5701; neighbours 3 Cr at 1.82–2.01 Å
O ×1 at 0.7015 0.8881 0.4232; neighbours 3 Cr at 1.80–2.03 Å
O ×1 at 0.8151 0.1454 0.0930; neighbours 3 Cr at 1.89–1.93 Å
O ×1 at 0.9686 0.4636 0.2436; neighbours 3 Cr at 1.88–1.92 Å
O ×1 at 0.5406 0.0345 0.2476; neighbours 3 Cr at 1.85–1.94 Å
O ×1 at 0.7179 0.3345 0.4305; neighbours 3 Cr at 1.78–2.02 Å
O ×1 at 0.8380 0.6724 0.0907; neighbours 3 Cr at 1.74–2.01 Å
O ×1 at 0.3192 0.1563 0.0894; neighbours 3 Cr at 1.74–1.99 Å
O ×1 at 0.4996 0.5149 0.2228; neighbours 3 Cr at 1.81–1.92 Å
O ×1 at 0.3231 0.6714 0.0905; neighbours 3 Cr at 1.72–2.11 Å
Volume 33.4 Å³ per formula unit, formation energy -1.823 eV/atom

CrO2
Space group C2/m (No. 12), 12 atoms in the conventional cell
Cell: a = 5.080 Å, b = 2.810 Å, c = 9.037 Å, β = 102.06 °
Cr ×4 at 0.0928 0.0000 0.7506; neighbours 6 O at 1.89–1.95 Å
O ×4 at 0.6133 0.0000 0.3571; neighbours 3 Cr at 1.89–1.95 Å
O ×4 at 0.7979 0.0000 0.8580; neighbours 3 Cr at 1.89–1.95 Å
Volume 31.5 Å³ per formula unit, formation energy -1.808 eV/atom

Cr5O12
Space group Pbcn (No. 60), 68 atoms in the conventional cell
Cell: a = 12.069 Å, b = 8.875 Å, c = 8.896 Å
Cr ×4 at 0.5000 0.5251 0.7500; neighbours 4 O at 1.64 Å
Cr ×8 at 0.3797 0.7496 0.0413; neighbours 6 O at 1.93–1.95 Å
Cr ×8 at 0.3527 0.9058 0.3779; neighbours 4 O at 1.64 Å
O ×8 at 0.4762 0.8359 0.4107; neighbours 2 Cr at 1.64–1.95 Å
O ×8 at 0.4016 0.4155 0.6820; neighbours 2 Cr at 1.65–1.95 Å
O ×8 at 0.4458 0.6289 0.8837; neighbours 2 Cr at 1.64–1.94 Å
O ×8 at 0.3538 0.9089 0.8973; neighbours 2 Cr at 1.65–1.93 Å
O ×8 at 0.3153 0.8687 0.2033; neighbours 2 Cr at 1.65–1.95 Å
O ×8 at 0.2652 0.8315 0.4987; neighbours 2 Cr at 1.65–1.93 Å
Volume 238.2 Å³ per formula unit, formation energy -1.789 eV/atom

CrO2
Space group C2/m (No. 12), 6 atoms in the conventional cell
Cell: a = 5.083 Å, b = 2.812 Å, c = 4.792 Å, β = 113.15 °
Cr ×2 at 0.0000 0.5000 0.5000; neighbours 6 O at 1.89–1.95 Å
O ×4 at 0.7550 0.0000 0.2846; neighbours 3 Cr at 1.89–1.95 Å
Volume 31.5 Å³ per formula unit, formation energy -1.809 eV/atom